Relaxed crystal structures (calculated, ±0.7 kcal/mol per atom)

### Na6MgTa5Si6P3O36
Space group Cc (No. 9), 228 atoms in the conventional cell
Cell: a = 15.297 Å, b = 8.792 Å, c = 22.176 Å, β = 90.37 °
Na ×4 at 0.5012 0.8843 0.7659; neighbours 7 O at 2.22–2.86 Å
Na ×4 at 0.8142 0.8024 0.7660; neighbours 7 O at 2.29–2.87 Å
Na ×4 at 0.6579 0.3026 0.4008; neighbours 8 O at 2.41–2.91 Å
Na ×4 at 0.9803 0.0036 0.4996; neighbours 6 O at 2.42–2.72 Å
Na ×4 at 0.8245 0.5050 0.1695; neighbours 6 O at 2.30–2.66 Å
Na ×4 at 0.6830 0.0959 0.8356; neighbours 7 O at 2.34–3.03 Å
Mg ×4 at 0.8242 0.5090 0.3143; neighbours 6 O at 1.96–2.42 Å
Ta ×4 at 0.5047 0.5028 0.6394; neighbours 6 O at 1.90–2.03 Å
Ta ×4 at 0.9990 0.9949 0.3564; neighbours 6 O at 1.92–2.02 Å
Ta ×4 at 0.8379 0.5045 0.0232; neighbours 6 O at 1.91–2.06 Å
Ta ×4 at 0.6656 0.9956 0.9803; neighbours 6 O at 1.92–2.02 Å
Ta ×4 at 0.6677 0.9975 0.6871; neighbours 6 O at 1.89–2.10 Å
Si ×4 at 0.6472 0.6453 0.7497; neighbours 4 O at 1.57–1.66 Å
Si ×4 at 0.8325 0.2115 0.4151; neighbours 4 O at 1.58–1.65 Å
Si ×4 at 0.9757 0.6348 0.4128; neighbours 4 O at 1.56–1.68 Å
Si ×4 at 0.5199 0.1386 0.0867; neighbours 4 O at 1.60–1.63 Å
Si ×4 at 0.6691 0.7084 0.0804; neighbours 4 O at 1.59–1.64 Å
Si ×4 at 0.8104 0.1464 0.0847; neighbours 4 O at 1.60–1.65 Å
P ×4 at 0.8575 0.1436 0.7461; neighbours 4 O at 1.49–1.56 Å
P ×4 at 0.5064 0.2179 0.7477; neighbours 4 O at 1.50–1.55 Å
P ×4 at 0.6888 0.6411 0.4170; neighbours 4 O at 1.50–1.56 Å
O ×4 at 0.9060 0.0835 0.6914; neighbours 1 P at 1.52 Å, 1 Ta at 2.03 Å
O ×4 at 0.5070 0.3173 0.6914; neighbours 1 P at 1.52 Å, 1 Ta at 2.00 Å
O ×4 at 0.5866 0.5963 0.6924; neighbours 1 Si at 1.63 Å, 1 Ta at 1.90 Å
O ×4 at 0.5856 0.3846 0.3091; neighbours 1 Si at 1.65 Å, 1 Ta at 1.95 Å, 2 Na at 2.42–2.86 Å
O ×4 at 0.5146 0.6783 0.3035; neighbours 1 P at 1.54 Å, 1 Ta at 2.01 Å
O ×4 at 0.9020 0.9273 0.3031; neighbours 1 P at 1.56 Å, 1 Ta at 1.98 Å, 1 Na at 2.85 Å
O ×4 at 0.7355 0.6400 0.3578; neighbours 1 P at 1.50 Å, 1 Mg at 2.03 Å, 1 Na at 2.50 Å
O ×4 at 0.8052 0.3115 0.3588; neighbours 1 Si at 1.58 Å, 1 Mg at 2.02 Å, 2 Na at 2.29–2.45 Å
O ×4 at 0.9337 0.5752 0.3529; neighbours 1 Si at 1.56 Å, 1 Mg at 1.96 Å, 1 Na at 2.22 Å
O ×4 at 0.9182 0.3962 0.9733; neighbours 1 Si at 1.63 Å, 1 Ta at 1.91 Å
O ×4 at 0.8470 0.6897 0.9766; neighbours 1 Si at 1.63 Å, 1 Ta at 1.93 Å
O ×4 at 0.7346 0.4449 0.9678; neighbours 1 P at 1.52 Å, 1 Ta at 2.06 Å, 1 Na at 2.91 Å
O ×4 at 0.5815 0.0909 0.0319; neighbours 1 Si at 1.60 Å, 1 Ta at 1.92 Å
O ×4 at 0.6545 0.7995 0.0181; neighbours 1 Si at 1.61 Å, 1 Ta at 1.93 Å, 1 Na at 2.75 Å
O ×4 at 0.7612 0.0576 0.0311; neighbours 1 Si at 1.60 Å, 1 Ta at 1.92 Å
O ×4 at 0.7557 0.8855 0.6472; neighbours 1 Si at 1.65 Å, 1 Ta at 1.89 Å, 1 Na at 2.87 Å
O ×4 at 0.6737 0.1710 0.6367; neighbours 1 Si at 1.64 Å, 1 Ta at 1.89 Å
O ×4 at 0.5661 0.9158 0.6497; neighbours 1 Si at 1.63 Å, 1 Ta at 1.90 Å, 1 Na at 2.78 Å
O ×4 at 0.9085 0.9189 0.5904; neighbours 1 Si at 1.61 Å, 1 Ta at 1.97 Å, 1 Na at 2.42 Å
O ×4 at 0.5854 0.4028 0.5878; neighbours 1 Si at 1.62 Å, 1 Ta at 1.90 Å, 1 Na at 2.68 Å
O ×4 at 0.5052 0.6792 0.5871; neighbours 1 Si at 1.62 Å, 1 Ta at 1.94 Å, 1 Na at 2.51 Å
O ×4 at 0.5978 0.5611 0.4109; neighbours 1 P at 1.56 Å, 1 Ta at 2.02 Å, 2 Na at 2.46–2.72 Å
O ×4 at 0.9212 0.1094 0.4066; neighbours 1 Si at 1.64 Å, 1 Ta at 1.92 Å, 1 Na at 2.43 Å
O ×4 at 0.9892 0.8240 0.4097; neighbours 1 Si at 1.68 Å, 1 Ta at 1.92 Å, 2 Na at 2.55–2.60 Å
O ×4 at 0.7404 0.4299 0.2495; neighbours 1 Si at 1.57 Å, 1 Mg at 2.04 Å, 2 Na at 2.30–2.36 Å
O ×4 at 0.9243 0.3761 0.2485; neighbours 1 P at 1.50 Å, 3 Na at 2.34–2.58 Å, 1 Mg at 2.42 Å
O ×4 at 0.8570 0.6867 0.2474; neighbours 1 P at 1.49 Å, 1 Mg at 2.21 Å, 2 Na at 2.33–2.40 Å
O ×4 at 0.9265 0.5564 0.0824; neighbours 1 Si at 1.60 Å, 1 Ta at 1.94 Å, 1 Na at 2.53 Å
O ×4 at 0.7563 0.6096 0.0794; neighbours 1 Si at 1.59 Å, 1 Ta at 2.00 Å, 1 Na at 2.43 Å
O ×4 at 0.8113 0.3258 0.0732; neighbours 1 Si at 1.60 Å, 1 Ta at 1.97 Å, 1 Na at 2.66 Å
O ×4 at 0.5758 0.9282 0.9214; neighbours 1 Si at 1.64 Å, 1 Ta at 1.98 Å, 2 Na at 2.43–2.92 Å
O ×4 at 0.7517 0.9098 0.9237; neighbours 1 Si at 1.65 Å, 1 Ta at 1.97 Å, 2 Na at 2.41–2.75 Å
O ×4 at 0.6710 0.1930 0.9334; neighbours 1 P at 1.53 Å, 1 Ta at 2.02 Å, 1 Na at 2.34 Å
O ×4 at 0.7648 0.0734 0.7468; neighbours 1 P at 1.55 Å, 1 Ta at 2.09 Å, 2 Na at 2.35–2.53 Å
O ×4 at 0.5885 0.1143 0.7484; neighbours 1 P at 1.55 Å, 1 Ta at 2.10 Å, 2 Na at 2.41–2.46 Å
O ×4 at 0.6562 0.8329 0.7490; neighbours 1 Si at 1.66 Å, 1 Ta at 2.00 Å, 3 Na at 2.45–3.03 Å
Volume 745.6 Å³ per formula unit, formation energy -3833 kcal/mol

---

### Na21Mg4Ta8Si15P3O72
Space group P1 (No. 1), 123 atoms in the conventional cell
Cell: a = 8.931 Å, b = 8.941 Å, c = 21.920 Å, α = 89.83 °, β = 89.65 °, γ = 60.05 °
Na: neighbours 5 to 7 O at 2.20–3.04 Å
Mg: neighbours 6 O at 1.95–2.29 Å
Ta: neighbours 6 O at 1.90–2.08 Å
Si: neighbours 4 O at 1.56–1.71 Å
P: neighbours 4 O at 1.49–1.58 Å
O: neighbours 0 to 1 Si at 1.56–1.71 Å, 0 to 1 Mg at 1.95–2.29 Å, 0 to 3 Na at 2.20–3.04 Å, 0 to 1 P at 1.49–1.58 Å, 0 to 1 Ta at 1.90–2.08 Å
Volume 1516.7 Å³ per formula unit, formation energy -8168 kcal/mol

---

### Na5MgTi3SiP5O24
Space group P1 (No. 1), 117 atoms in the conventional cell
Cell: a = 8.662 Å, b = 8.694 Å, c = 21.509 Å, α = 89.56 °, β = 89.98 °, γ = 60.13 °
Na: neighbours 6 to 8 O at 2.25–3.04 Å
Mg: neighbours 6 O at 1.96–2.17 Å
Ti: neighbours 6 O at 1.79–2.12 Å
Si: neighbours 4 O at 1.58–1.66 Å
P: neighbours 4 O at 1.48–1.58 Å
O: neighbours 0 to 1 P at 1.48–1.58 Å, 0 to 1 Mg at 1.96–2.17 Å, 0 to 3 Na at 2.25–3.04 Å, 0 to 1 Ti at 1.79–2.12 Å, 0 to 1 Si at 1.58–1.66 Å
Volume 468.2 Å³ per formula unit, formation energy -2531 kcal/mol

---

### Na8MgTi3Si4P2O24
Space group P1 (No. 1), 126 atoms in the conventional cell
Cell: a = 8.870 Å, b = 8.876 Å, c = 21.362 Å, α = 90.00 °, β = 90.04 °, γ = 119.92 °
Na: neighbours 6 to 8 O at 2.28–3.05 Å
Mg: neighbours 6 O at 1.96–2.23 Å
Ti: neighbours 6 O at 1.81–2.18 Å
Si: neighbours 4 O at 1.58–1.67 Å
P: neighbours 4 O at 1.50–1.57 Å
O: neighbours 0 to 1 P at 1.50–1.57 Å, 0 to 1 Mg at 1.96–2.23 Å, 1 to 3 Na at 2.28–3.05 Å, 0 to 1 Ti at 1.81–2.18 Å, 0 to 1 Si at 1.58–1.67 Å
Volume 485.9 Å³ per formula unit, formation energy -2769 kcal/mol

---

### Na7Mg2Ti2SiP5O24
Space group P1 (No. 1), 123 atoms in the conventional cell
Cell: a = 8.802 Å, b = 8.802 Å, c = 21.293 Å, α = 89.72 °, β = 89.87 °, γ = 60.04 °
Na: neighbours 6 to 8 O at 2.27–3.05 Å
Mg: neighbours 6 O at 1.92–2.19 Å
Ti: neighbours 6 O at 1.79–2.15 Å
Si: neighbours 4 O at 1.56–1.71 Å
P: neighbours 4 O at 1.48–1.60 Å
O: neighbours 0 to 1 P at 1.48–1.60 Å, 0 to 1 Ti at 1.79–2.15 Å, 1 to 3 Na at 2.27–3.05 Å, 0 to 1 Si at 1.56–1.71 Å, 0 to 1 Mg at 1.92–2.19 Å
Volume 476.4 Å³ per formula unit, formation energy -2622 kcal/mol

---

### Na7MgTi3Si3P3O24
Space group P1 (No. 1), 123 atoms in the conventional cell
Cell: a = 8.813 Å, b = 8.823 Å, c = 21.388 Å, α = 90.24 °, β = 90.12 °, γ = 119.92 °
Na: neighbours 6 to 9 O at 2.29–3.04 Å
Mg: neighbours 6 O at 1.96–2.20 Å
Ti: neighbours 6 O at 1.78–2.17 Å
Si: neighbours 4 O at 1.57–1.67 Å
P: neighbours 4 O at 1.50–1.58 Å
O: neighbours 0 to 1 P at 1.50–1.58 Å, 0 to 1 Mg at 1.96–2.20 Å, 0 to 3 Na at 2.29–3.04 Å, 0 to 1 Ti at 1.78–2.17 Å, 0 to 1 Si at 1.57–1.67 Å
Volume 480.4 Å³ per formula unit, formation energy -2691 kcal/mol

---

### Na4MgTiSiP2O12
Space group Cc (No. 9), 252 atoms in the conventional cell
Cell: a = 15.385 Å, b = 8.883 Å, c = 21.202 Å, β = 90.01 °
Na: neighbours 6 to 8 O at 2.28–3.05 Å
Mg: neighbours 6 O at 1.92–2.16 Å
Ti: neighbours 6 O at 1.79–2.15 Å
Si: neighbours 4 O at 1.57–1.71 Å
P: neighbours 4 O at 1.50–1.58 Å
O: neighbours 0 to 1 Si at 1.57–1.71 Å, 0 to 1 Mg at 1.92–2.16 Å, 1 to 3 Na at 2.28–3.05 Å, 0 to 1 P at 1.50–1.58 Å, 0 to 1 Ti at 1.79–2.15 Å
Volume 241.5 Å³ per formula unit, formation energy -1348 kcal/mol

---

### Na8MgZr3Si4P2O24
Space group P1 (No. 1), 126 atoms in the conventional cell
Cell: a = 9.094 Å, b = 9.101 Å, c = 21.909 Å, α = 89.94 °, β = 89.99 °, γ = 60.05 °
Na: neighbours 6 to 8 O at 2.28–3.05 Å
Mg: neighbours 6 O at 1.97–2.43 Å
Zr: neighbours 6 O at 1.95–2.24 Å
Si: neighbours 4 O at 1.59–1.65 Å
P: neighbours 4 O at 1.51–1.57 Å
O: neighbours 0 to 1 P at 1.51–1.57 Å, 0 to 1 Mg at 1.97–2.43 Å, 0 to 3 Na at 2.28–3.05 Å, 0 to 1 Zr at 1.95–2.24 Å, 0 to 1 Si at 1.59–1.65 Å
Volume 523.8 Å³ per formula unit, formation energy -2877 kcal/mol


Relaxed crystal structure (±0.03 eV/atom)

Na7MgZr3Si3P3O24
Space group P1 (No. 1), 123 atoms in the conventional cell
Cell: a = 9.024 Å, b = 9.032 Å, c = 22.097 Å, α = 90.18 °, β = 90.34 °, γ = 119.92 °
Na: neighbours 5 to 8 O at 2.29–3.03 Å
Mg: neighbours 6 O at 1.97–2.27 Å
Zr: neighbours 6 O at 1.95–2.25 Å
Si: neighbours 4 O at 1.57–1.66 Å
P: neighbours 4 O at 1.50–1.57 Å
O: neighbours 0 to 1 P at 1.50–1.57 Å, 0 to 1 Mg at 1.97–2.27 Å, 0 to 3 Na at 2.29–3.03 Å, 0 to 1 Zr at 1.95–2.25 Å, 0 to 1 Si at 1.57–1.66 Å
Volume 520.3 Å³ per formula unit, formation energy −2.967 eV/atom